Crystal structures (computed, from a machine-learned potential, ±0.7 kcal/mol per atom)

### Na3ErTi2Nb2O12
Space group P1 (No. 1), 20 atoms in the conventional cell
Cell: a = 5.358 Å, b = 5.493 Å, c = 7.647 Å, α = 90.03 °, β = 90.06 °, γ = 90.32 °
Na ×1 at 0.5008 0.4739 0.2513; neighbours 9 O at 2.27–3.01 Å
Na ×1 at 0.9951 0.9966 0.2482; neighbours 10 O at 2.32–3.04 Å
Na ×1 at 0.5115 0.5408 0.7490; neighbours 9 O at 2.37–3.05 Å
Er ×1 at 0.9915 0.0634 0.7496; neighbours 8 O at 2.27–2.44 Å
Ti ×1 at 0.4920 0.0181 0.9915; neighbours 6 O at 1.85–2.10 Å
Ti ×1 at 0.0114 0.5231 0.5036; neighbours 6 O at 1.81–2.14 Å
Nb ×1 at 0.4962 0.0095 0.4901; neighbours 6 O at 1.88–2.10 Å
Nb ×1 at 0.0090 0.5227 0.0104; neighbours 6 O at 1.84–2.16 Å
O ×1 at 0.1976 0.1917 0.0198; neighbours 1 Ti at 1.86 Å, 1 Nb at 2.09 Å, 2 Na at 2.32–2.85 Å, 1 Er at 2.44 Å
O ×1 at 0.2972 0.6918 0.4632; neighbours 1 Ti at 1.81 Å, 1 Nb at 2.05 Å, 3 Na at 2.29–2.86 Å
O ×1 at 0.8051 0.7918 0.5504; neighbours 1 Ti at 1.88 Å, 1 Nb at 2.10 Å, 1 Er at 2.35 Å, 2 Na at 2.58–2.76 Å
O ×1 at 0.7133 0.2693 0.9474; neighbours 1 Ti at 1.85 Å, 1 Nb at 2.16 Å, 2 Na at 2.39–2.82 Å, 1 Er at 2.41 Å
O ×1 at 0.8039 0.7948 0.9499; neighbours 1 Nb at 1.92 Å, 1 Ti at 2.10 Å, 1 Er at 2.35 Å, 2 Na at 2.59–2.73 Å
O ×1 at 0.7156 0.2696 0.5534; neighbours 1 Nb at 1.91 Å, 1 Ti at 2.14 Å, 2 Na at 2.38–2.82 Å, 1 Er at 2.39 Å
O ×1 at 0.1951 0.1912 0.4798; neighbours 1 Nb at 1.90 Å, 1 Ti at 2.08 Å, 2 Na at 2.33–2.85 Å, 1 Er at 2.44 Å
O ×1 at 0.3009 0.6974 0.0405; neighbours 1 Nb at 1.84 Å, 1 Ti at 2.07 Å, 3 Na at 2.29–2.82 Å
O ×1 at 0.5619 0.0188 0.2483; neighbours 1 Nb at 1.88 Å, 1 Ti at 2.00 Å, 4 Na at 2.32–3.04 Å
O ×1 at 0.9243 0.5015 0.2523; neighbours 1 Nb at 1.91 Å, 1 Ti at 1.98 Å, 3 Na at 2.27–2.80 Å
O ×1 at 0.4022 0.9640 0.7523; neighbours 1 Ti at 1.91 Å, 1 Nb at 2.08 Å, 1 Er at 2.27 Å, 1 Na at 2.40 Å
O ×1 at 0.0752 0.4700 0.7489; neighbours 1 Ti at 1.93 Å, 1 Nb at 2.05 Å, 1 Er at 2.28 Å, 2 Na at 2.37–3.05 Å
Volume 225.1 Å³ per formula unit, formation energy -1396 kcal/mol

---

### Na2ErWPO8
Space group Ibca (No. 73), 104 atoms in the conventional cell
Cell: a = 6.840 Å, b = 12.037 Å, c = 17.895 Å
Na ×16 at 0.0080 0.5519 0.8457; neighbours 6 O at 2.26–2.98 Å
Er ×8 at 0.2500 0.1779 0.5000; neighbours 8 O at 2.25–2.41 Å
P ×8 at 0.7500 0.5690 0.5000; neighbours 4 O at 1.53 Å
W ×8 at 0.0000 0.7500 0.6781; neighbours 4 O at 1.77–1.79 Å
O ×16 at 0.7391 0.4927 0.4317; neighbours 1 P at 1.53 Å, 2 Na at 2.35–2.42 Å, 1 Er at 2.39 Å
O ×16 at 0.9254 0.6484 0.4929; neighbours 1 P at 1.54 Å, 2 Er at 2.25–2.41 Å, 1 Na at 2.91 Å
O ×16 at 0.7888 0.7737 0.6211; neighbours 1 W at 1.79 Å, 1 Er at 2.26 Å, 1 Na at 2.98 Å
O ×16 at 0.5409 0.3708 0.2320; neighbours 1 W at 1.77 Å, 2 Na at 2.26–2.61 Å
Volume 184.2 Å³ per formula unit, formation energy -839 kcal/mol

---

### NaPd6ErO8
Space group Pm-3 (No. 200), 16 atoms in the conventional cell
Cell: a = 5.708 Å
Na ×1 at 0.0000 0.0000 0.0000; neighbours 8 O at 2.57 Å
Er ×1 at 0.5000 0.5000 0.5000; neighbours 8 O at 2.37 Å
Pd ×6 at 0.7508 0.5000 0.0000; neighbours 4 O at 2.02 Å
O ×8 at 0.7402 0.7402 0.7402; neighbours 3 Pd at 2.02 Å, 1 Er at 2.37 Å, 1 Na at 2.57 Å
Volume 185.9 Å³ per formula unit, formation energy -472 kcal/mol

---

### NaErTi2O6
Space group Pmn2_1 (No. 31), 20 atoms in the conventional cell
Cell: a = 7.522 Å, b = 5.461 Å, c = 5.254 Å
Na ×2 at 0.0000 0.2167 0.4966; neighbours 9 O at 2.25–3.04 Å
Er ×2 at 0.0000 0.6787 0.0160; neighbours 9 O at 2.25–3.12 Å
Ti ×4 at 0.7471 0.7655 0.5139; neighbours 6 O at 1.88–2.09 Å
O ×4 at 0.8024 0.9427 0.1882; neighbours 2 Ti at 1.88–2.01 Å, 1 Er at 2.26 Å, 2 Na at 2.64–2.66 Å
O ×4 at 0.2097 0.4604 0.2812; neighbours 2 Ti at 1.89–2.09 Å, 1 Na at 2.35 Å, 2 Er at 2.42–2.62 Å
O ×2 at 0.0000 0.2750 0.9205; neighbours 2 Ti at 1.93 Å, 2 Na at 2.25–3.04 Å, 1 Er at 2.26 Å
O ×2 at 0.0000 0.7763 0.6002; neighbours 2 Ti at 1.96 Å, 2 Er at 2.25–3.12 Å, 1 Na at 2.47 Å
Volume 107.9 Å³ per formula unit, formation energy -767 kcal/mol

---

### NaErS2
Space group R-3m (No. 166), 12 atoms in the conventional cell
Cell: a = 3.932 Å, c = 19.682 Å
Na ×3 at 0.3333 0.6667 0.1667; neighbours 6 S at 2.89 Å
Er ×3 at 0.6667 0.3333 0.3333; neighbours 6 S at 2.72 Å
S ×6 at 0.0000 0.0000 0.2577; neighbours 3 Er at 2.72 Å, 3 Na at 2.89 Å
Volume 87.8 Å³ per formula unit, formation energy -198 kcal/mol

---

### ErNbO4
Space group C2/c (No. 15), 24 atoms in the conventional cell
Cell: a = 6.959 Å, b = 10.867 Å, c = 5.038 Å, β = 131.12 °
Er ×4 at 0.5000 0.3709 0.7500; neighbours 8 O at 2.29–2.40 Å
Nb ×4 at 0.0000 0.3955 0.7500; neighbours 6 O at 1.85–2.37 Å
O ×8 at 0.7536 0.4685 0.2886; neighbours 2 Nb at 1.93–2.37 Å, 2 Er at 2.30–2.40 Å
O ×8 at 0.1580 0.2893 0.6589; neighbours 1 Nb at 1.85 Å, 2 Er at 2.29–2.35 Å
Volume 71.8 Å³ per formula unit, formation energy -480 kcal/mol

* * *

Crystal structures (±0.05 eV per atom)

### ErNbO4
Space group P2/c (No. 13), 12 atoms in the conventional cell
Cell: a = 5.067 Å, b = 5.387 Å, c = 5.271 Å, β = 96.14 °
Er ×2 at 0.5000 0.2409 0.2500; neighbours 8 O at 2.28–2.43 Å
Nb ×2 at 0.0000 0.7019 0.2500; neighbours 6 O at 1.85–2.24 Å
O ×4 at 0.7511 0.9215 0.0962; neighbours 1 Nb at 1.85 Å, 2 Er at 2.28–2.34 Å
O ×4 at 0.7632 0.4397 0.9850; neighbours 2 Nb at 1.97–2.24 Å, 2 Er at 2.30–2.43 Å
Volume 71.5 Å³ per formula unit, formation energy -20.79 eV per formula unit

### ErNbOs2
Space group Fm-3m (No. 225), 16 atoms in the conventional cell
Cell: a = 6.491 Å
Er ×4 at 0.5000 0.5000 0.5000; neighbours 8 Os at 2.81 Å, 6 Nb at 3.25 Å, 12 Er at 4.59 Å
Nb ×4 at 0.5000 0.0000 0.5000; neighbours 8 Os at 2.81 Å, 6 Er at 3.25 Å
Os ×8 at 0.2500 0.2500 0.2500; neighbours 4 Nb at 2.81 Å, 4 Er at 2.81 Å, 6 Os at 3.25 Å
Volume 68.4 Å³ per formula unit, formation energy -0.77 eV per formula unit

### ErNbRu2
Space group Fm-3m (No. 225), 16 atoms in the conventional cell
Cell: a = 6.465 Å
Er ×4 at 0.5000 0.5000 0.5000; neighbours 8 Ru at 2.80 Å, 6 Nb at 3.23 Å, 12 Er at 4.57 Å
Nb ×4 at 0.0000 0.0000 0.0000; neighbours 8 Ru at 2.80 Å, 6 Er at 3.23 Å
Ru ×8 at 0.2500 0.7500 0.7500; neighbours 4 Er at 2.80 Å, 4 Nb at 2.80 Å, 6 Ru at 3.23 Å
Volume 67.6 Å³ per formula unit, formation energy -1.41 eV per formula unit